Relaxed crystal structure (computed, ±4 kJ/mol per atom)

CaU2Si2O16
Space group P2_1/c (No. 14), 84 atoms in the conventional cell
Cell: a = 6.660 Å, b = 13.914 Å, c = 13.896 Å, β = 91.56 °
Ca ×4 at 0.2283 0.0065 0.3457; neighbours 6 O at 2.11–2.96 Å
U ×4 at 0.3086 0.2692 0.4564; neighbours 7 O at 1.78–2.53 Å
U ×4 at 0.9700 0.7478 0.2941; neighbours 7 O at 1.84–2.45 Å
Si ×4 at 0.8459 0.2861 0.4555; neighbours 3 O at 1.54–1.57 Å
Si ×4 at 0.4993 0.2955 0.2029; neighbours 4 O at 1.58–1.66 Å
O ×4 at 0.0694 0.1220 0.2427; neighbours 1 U at 1.84 Å, 1 Ca at 2.38 Å
O ×4 at 0.3559 0.3950 0.4646; neighbours 1 U at 1.78 Å
O ×4 at 0.0001 0.3747 0.1711; neighbours 1 U at 1.84 Å, 1 Ca at 2.39 Å
O ×4 at 0.2415 0.1417 0.4458; neighbours 1 U at 1.83 Å, 1 Ca at 2.34 Å
O ×4 at 0.3490 0.2736 0.2939; neighbours 1 Si at 1.66 Å, 2 U at 2.28–2.45 Å
O ×4 at 0.9831 0.2905 0.3656; neighbours 1 Si at 1.57 Å, 2 U at 2.33–2.50 Å
O ×4 at 0.3443 0.2516 0.1183; neighbours 1 Si at 1.66 Å, 2 U at 2.27–2.45 Å
O ×4 at 0.9885 0.2003 0.0462; neighbours 1 Si at 1.57 Å, 2 U at 2.33–2.53 Å
O ×4 at 0.6370 0.2390 0.4568; neighbours 1 Si at 1.54 Å, 1 U at 2.23 Å
O ×4 at 0.7092 0.2340 0.2100; neighbours 1 Si at 1.64 Å, 1 U at 2.15 Å
O ×4 at 0.7535 0.4381 0.4419; neighbours 1 O at 1.20 Å
O ×4 at 0.5477 0.4061 0.1903; neighbours 1 Si at 1.58 Å, 1 Ca at 2.11 Å
O ×4 at 0.6760 0.4591 0.9716; neighbours 1 O at 1.28 Å, 1 Ca at 2.68 Å
O ×4 at 0.1314 0.9936 0.0939; neighbours 1 O at 1.20 Å
O ×4 at 0.6529 0.0592 0.3178; neighbours 1 O at 1.26 Å, 1 Ca at 2.96 Å
O ×4 at 0.7636 0.0433 0.3907; neighbours 2 O at 1.26–1.28 Å
Volume 321.8 Å³ per formula unit, formation energy -4614 kJ/mol